Crystal structures (calculated, from a machine-learned potential, ±3 kJ/mol per atom)

Li2VP2O8
Space group P2_1 (No. 4), 52 atoms in the conventional cell
Cell: a = 4.830 Å, b = 16.779 Å, c = 6.744 Å, β = 96.88 °
Li ×2 at 0.5431 0.3797 0.2572
Li ×2 at 0.0334 0.1069 0.7227
Li ×2 at 0.5273 0.1903 0.8737
Li ×2 at 0.9809 0.4441 0.0626
V ×2 at 0.4548 0.8698 0.2706
V ×2 at 0.9265 0.6298 0.7516
P ×2 at 0.0895 0.2871 0.9684
P ×2 at 0.0098 0.4646 0.5328
P ×2 at 0.5201 0.0379 0.0339
P ×2 at 0.6076 0.2154 0.4668
O ×2 at 0.2908 0.1920 0.4244
O ×2 at 0.3874 0.0766 0.8467
O ×2 at 0.2669 0.6750 0.3471
O ×2 at 0.9811 0.0562 0.4501
O ×2 at 0.6093 0.3070 0.4969
O ×2 at 0.1251 0.9289 0.2930
O ×2 at 0.1916 0.3427 0.1331
O ×2 at 0.6795 0.9351 0.4324
O ×2 at 0.2515 0.6961 0.7199
O ×2 at 0.8388 0.0560 0.0566
O ×2 at 0.7714 0.3019 0.9091
O ×2 at 0.5212 0.4461 0.9668
O ×2 at 0.3914 0.0699 0.2171
O ×2 at 0.2489 0.2976 0.7835
O ×2 at 0.1211 0.9417 0.6696
O ×2 at 0.8718 0.6978 0.9791
Volume 135.6 Å³ per formula unit, formation energy -3174 kJ/mol

LiCr2S4
Space group Pnma (No. 62), 28 atoms in the conventional cell
Cell: a = 10.868 Å, b = 3.442 Å, c = 12.132 Å
Li ×4 at 0.1512 0.2500 0.4071
Cr ×4 at 0.1119 0.7500 0.0742
Cr ×4 at 0.1429 0.7500 0.7078
S ×4 at 0.0253 0.2500 0.6377
S ×4 at 0.0352 0.7500 0.8858
S ×4 at 0.2087 0.7500 0.2514
S ×4 at 0.2550 0.2500 0.0329
Volume 113.5 Å³ per formula unit, formation energy -619 kJ/mol